Li7V5O12 polymorphs (computed, ±4 kcal/mol)

a) P1, 203.0 Å³ per formula unit, energy above the lowest 5.7 kcal/mol; a = 4.953 Å, b = 4.975 Å, c = 9.436 Å, α = 94.9 °, β = 93.7 °, γ = 118.0 °
   Li: 6 O at 1.95–2.31 Å
   V: 6 O at 1.77–2.14 Å, 1 to 2 V at 2.86 Å
   O: 2 to 3 V at 1.77–2.14 Å, 3 to 4 Li at 1.95–2.31 Å
b) C2/m, 206.7 Å³ per formula unit, energy above the lowest 0.0 kcal/mol; a = 4.957 Å, b = 8.723 Å, c = 9.733 Å, β = 100.8 °
   Li: 6 O at 2.00–2.18 Å
   V: 6 O at 1.85–2.05 Å, 1 to 4 V at 2.77–2.88 Å
   O: 2 to 3 V at 1.85–2.05 Å, 3 to 4 Li at 2.00–2.18 Å